## Crystal structures (calculated, ±0.03 eV/atom)

### Na7Ga3TaSi3P3O24
Space group P1 (No. 1), 123 atoms in the conventional cell
Cell: a = 8.774 Å, b = 8.779 Å, c = 21.422 Å, α = 89.94 °, β = 89.73 °, γ = 60.16 °
Na: neighbours 6 to 8 O at 2.26–3.04 Å
Ta: neighbours 6 O at 1.87–2.10 Å
Ga: neighbours 6 O at 1.86–2.20 Å
Si: neighbours 4 O at 1.60–1.72 Å
P: neighbours 4 O at 1.50–1.59 Å
O: neighbours 0 to 1 P at 1.50–1.59 Å, 0 to 1 Ga at 1.86–2.20 Å, 0 to 3 Na at 2.26–3.04 Å, 0 to 1 Si at 1.60–1.72 Å, 0 to 1 Ta at 1.87–2.10 Å
Volume 477.1 Å³ per formula unit, formation energy -2.635 eV/atom

### Na3Ga2Ta2SiP5O24
Space group P1 (No. 1), 111 atoms in the conventional cell
Cell: a = 8.577 Å, b = 8.603 Å, c = 21.836 Å, α = 90.07 °, β = 90.07 °, γ = 119.87 °
Na: neighbours 6 to 8 O at 2.28–2.98 Å
Ta: neighbours 6 O at 1.85–2.05 Å
Ga: neighbours 6 O at 1.85–2.08 Å
Si: neighbours 4 O at 1.57–1.67 Å
P: neighbours 4 O at 1.49–1.57 Å
O: neighbours 0 to 1 P at 1.49–1.57 Å, 0 to 1 Ta at 1.85–2.05 Å, 0 to 2 Na at 2.28–2.98 Å, 0 to 1 Si at 1.57–1.67 Å, 0 to 1 Ga at 1.85–2.08 Å
Volume 465.7 Å³ per formula unit, formation energy -2.672 eV/atom

### Na6Ga3TaSi2P4O24
Space group P1 (No. 1), 40 atoms in the conventional cell
Cell: a = 8.688 Å, b = 8.691 Å, c = 8.737 Å, α = 119.74 °, β = 90.06 °, γ = 119.63 °
Na ×1 at 0.5010 0.0003 0.0005; neighbours 6 O at 2.39–2.47 Å
Na ×1 at 0.0205 0.0256 0.5165; neighbours 6 O at 2.32–2.73 Å
Na ×1 at 0.6193 0.8782 0.2814; neighbours 7 O at 2.26–2.93 Å
Na ×1 at 0.3755 0.1310 0.7454; neighbours 7 O at 2.32–2.70 Å
Na ×1 at 0.7465 0.8588 0.7359; neighbours 8 O at 2.29–2.81 Å
Na ×1 at 0.2604 0.1449 0.2549; neighbours 8 O at 2.28–2.76 Å
Ta ×1 at 0.8547 0.7083 0.0595; neighbours 6 O at 1.88–2.05 Å
Ga ×1 at 0.6449 0.2972 0.4434; neighbours 6 O at 1.88–2.16 Å
Ga ×1 at 0.3498 0.7003 0.5553; neighbours 6 O at 1.90–2.24 Å
Ga ×1 at 0.1472 0.2953 0.9449; neighbours 6 O at 1.88–2.13 Å
Si ×1 at 0.5350 0.4947 0.2523; neighbours 4 O at 1.60–1.66 Å
Si ×1 at 0.4449 0.4911 0.7379; neighbours 4 O at 1.59–1.69 Å
P ×1 at 0.9532 0.2098 0.2395; neighbours 4 O at 1.51–1.59 Å
P ×1 at 0.0465 0.7911 0.7515; neighbours 4 O at 1.51–1.56 Å
P ×1 at 0.2487 0.7901 0.2604; neighbours 4 O at 1.50–1.56 Å
P ×1 at 0.7558 0.2048 0.7392; neighbours 4 O at 1.51–1.57 Å
O ×1 at 0.4154 0.9624 0.2485; neighbours 1 P at 1.54 Å, 1 Ga at 2.16 Å, 3 Na at 2.29–2.52 Å
O ×1 at 0.7204 0.6478 0.2164; neighbours 1 Si at 1.66 Å, 1 Ta at 1.90 Å, 2 Na at 2.39–2.73 Å
O ×1 at 0.5873 0.0463 0.7595; neighbours 1 P at 1.52 Å, 1 Ga at 2.24 Å, 3 Na at 2.32–2.55 Å
O ×1 at 0.2731 0.3471 0.7801; neighbours 1 Si at 1.59 Å, 1 Ga at 1.91 Å, 2 Na at 2.34 Å
O ×1 at 0.1345 0.4083 0.3949; neighbours 1 P at 1.51 Å, 1 Ga at 1.92 Å, 1 Na at 2.76 Å
O ×1 at 0.9608 0.1662 0.0491; neighbours 1 P at 1.52 Å, 1 Ga at 1.98 Å, 1 Na at 2.43 Å
O ×1 at 0.8649 0.5826 0.6056; neighbours 1 P at 1.51 Å, 1 Ga at 1.91 Å, 1 Na at 2.80 Å
O ×1 at 0.0376 0.8332 0.9463; neighbours 1 P at 1.56 Å, 1 Ta at 2.01 Å, 1 Na at 2.43 Å
O ×1 at 0.5666 0.3399 0.2753; neighbours 1 Si at 1.60 Å, 1 Ga at 1.88 Å, 2 Na at 2.28–2.47 Å
O ×1 at 0.0875 0.8207 0.2482; neighbours 1 P at 1.56 Å, 1 Ta at 2.05 Å, 2 Na at 2.42 Å
O ×1 at 0.4433 0.6692 0.7278; neighbours 1 Si at 1.60 Å, 1 Ga at 1.90 Å, 2 Na at 2.29–2.45 Å
O ×1 at 0.9159 0.1813 0.7531; neighbours 1 P at 1.51 Å, 1 Ga at 2.05 Å, 2 Na at 2.32–2.36 Å
O ×1 at 0.5251 0.6769 0.4296; neighbours 1 Si at 1.62 Å, 1 Ga at 1.91 Å, 2 Na at 2.48–2.50 Å
O ×1 at 0.1916 0.5709 0.0997; neighbours 1 P at 1.50 Å, 1 Ga at 1.89 Å
O ×1 at 0.4671 0.3222 0.5619; neighbours 1 Si at 1.61 Å, 1 Ga at 1.90 Å, 2 Na at 2.44–2.70 Å
O ×1 at 0.8146 0.4344 0.9036; neighbours 1 P at 1.57 Å, 1 Ta at 1.90 Å
O ×1 at 0.3501 0.3326 0.0731; neighbours 1 Si at 1.61 Å, 1 Ga at 1.88 Å, 2 Na at 2.59–2.67 Å
O ×1 at 0.2920 0.8246 0.4483; neighbours 1 P at 1.52 Å, 1 Ga at 1.96 Å, 1 Na at 2.36 Å
O ×1 at 0.6466 0.6439 0.9122; neighbours 1 Si at 1.69 Å, 1 Ta at 1.88 Å, 2 Na at 2.81–2.93 Å
O ×1 at 0.7086 0.1826 0.5593; neighbours 1 P at 1.52 Å, 1 Ga at 1.97 Å, 1 Na at 2.26 Å
O ×1 at 0.7742 0.1934 0.2645; neighbours 1 P at 1.52 Å, 1 Ga at 2.03 Å, 2 Na at 2.44–2.47 Å
O ×1 at 0.9360 0.0200 0.2418; neighbours 1 P at 1.59 Å, 1 Ta at 2.05 Å, 3 Na at 2.45–2.51 Å
O ×1 at 0.2246 0.8006 0.7353; neighbours 1 P at 1.52 Å, 1 Ga at 2.00 Å, 2 Na at 2.45 Å
O ×1 at 0.0586 0.9713 0.7477; neighbours 1 P at 1.53 Å, 1 Ga at 2.13 Å, 3 Na at 2.35–2.40 Å
Volume 470.6 Å³ per formula unit, formation energy -2.615 eV/atom

### Na2GaTaSiP2O12
Space group Cc (No. 9), 228 atoms in the conventional cell
Cell: a = 14.999 Å, b = 8.693 Å, c = 21.741 Å, β = 90.57 °
Na ×4 at 0.6815 0.3164 0.2391; neighbours 8 O at 2.34–2.77 Å
Na ×4 at 0.3460 0.3023 0.5888; neighbours 8 O at 2.25–2.91 Å
Na ×4 at 0.6493 0.3293 0.9205; neighbours 8 O at 2.28–2.81 Å
Na ×4 at 0.4982 0.4842 0.4948; neighbours 6 O at 2.32–2.59 Å
Na ×4 at 0.6661 0.9950 0.8276; neighbours 6 O at 2.29–2.58 Å
Na ×4 at 0.3387 0.0393 0.1610; neighbours 6 O at 2.30–2.64 Å
Ta ×4 at 0.5007 0.4972 0.6452; neighbours 6 O at 1.91–2.04 Å
Ta ×4 at 0.6635 0.9991 0.9775; neighbours 6 O at 1.92–2.05 Å
Ta ×4 at 0.3327 0.9930 0.3114; neighbours 6 O at 1.89–2.05 Å
Ga ×4 at 0.9982 0.9993 0.3544; neighbours 6 O at 1.82–2.11 Å
Ga ×4 at 0.6739 0.9991 0.6865; neighbours 6 O at 1.90–2.10 Å
Ga ×4 at 0.3290 0.0010 0.0198; neighbours 6 O at 1.84–2.12 Å
Si ×4 at 0.8550 0.1432 0.2501; neighbours 4 O at 1.57–1.68 Å
Si ×4 at 0.6692 0.7034 0.5832; neighbours 4 O at 1.60–1.65 Å
Si ×4 at 0.1847 0.1430 0.9145; neighbours 4 O at 1.58–1.66 Å
P ×4 at 0.6435 0.6605 0.2558; neighbours 4 O at 1.49–1.57 Å
P ×4 at 0.5007 0.2151 0.2510; neighbours 4 O at 1.50–1.57 Å
P ×4 at 0.8118 0.1467 0.5848; neighbours 4 O at 1.49–1.56 Å
P ×4 at 0.5224 0.1350 0.5861; neighbours 4 O at 1.49–1.56 Å
P ×4 at 0.4747 0.1482 0.9202; neighbours 4 O at 1.49–1.57 Å
P ×4 at 0.3366 0.7105 0.9211; neighbours 4 O at 1.49–1.57 Å
O ×4 at 0.5992 0.6271 0.3162; neighbours 1 P at 1.51 Å, 1 Ga at 2.06 Å, 1 Na at 2.41 Å
O ×4 at 0.5230 0.3213 0.3036; neighbours 1 P at 1.50 Å, 1 Ga at 1.94 Å, 1 Na at 2.77 Å
O ×4 at 0.9111 0.0850 0.3066; neighbours 1 Si at 1.57 Å, 1 Ga at 1.82 Å
O ×4 at 0.4072 0.3867 0.6851; neighbours 1 Si at 1.64 Å, 1 Ta at 1.91 Å, 1 Na at 2.39 Å
O ×4 at 0.4845 0.6854 0.6918; neighbours 1 P at 1.57 Å, 1 Ta at 1.94 Å
O ×4 at 0.0922 0.9239 0.7020; neighbours 1 P at 1.57 Å, 1 Ta at 1.94 Å, 1 Na at 2.74 Å
O ×4 at 0.7642 0.1199 0.6444; neighbours 1 P at 1.50 Å, 1 Ga at 1.95 Å
O ×4 at 0.6859 0.8137 0.6411; neighbours 1 Si at 1.60 Å, 1 Ga at 1.90 Å, 2 Na at 2.41–2.67 Å
O ×4 at 0.5748 0.0784 0.6400; neighbours 1 P at 1.49 Å, 1 Ga at 1.92 Å
O ×4 at 0.5744 0.8957 0.0255; neighbours 1 P at 1.56 Å, 1 Ta at 1.93 Å
O ×4 at 0.6535 0.1936 0.0205; neighbours 1 Si at 1.65 Å, 1 Ta at 1.94 Å, 1 Na at 2.47 Å
O ×4 at 0.7602 0.9333 0.0311; neighbours 1 P at 1.56 Å, 1 Ta at 1.94 Å, 1 Na at 2.91 Å
O ×4 at 0.4258 0.0932 0.9753; neighbours 1 P at 1.49 Å, 1 Ga at 1.93 Å
O ×4 at 0.3482 0.7902 0.9827; neighbours 1 P at 1.52 Å, 1 Ga at 2.02 Å, 1 Na at 2.44 Å
O ×4 at 0.2371 0.0529 0.9668; neighbours 1 Si at 1.58 Å, 1 Ga at 1.84 Å, 1 Na at 2.55 Å
O ×4 at 0.2393 0.8825 0.3492; neighbours 1 Si at 1.66 Å, 1 Ta at 1.89 Å, 1 Na at 2.60 Å
O ×4 at 0.3204 0.1701 0.3690; neighbours 1 P at 1.55 Å, 1 Ta at 2.00 Å, 1 Na at 2.81 Å
O ×4 at 0.4289 0.9115 0.3602; neighbours 1 P at 1.56 Å, 1 Ta at 1.92 Å
O ×4 at 0.0875 0.9319 0.4109; neighbours 1 Si at 1.60 Å, 1 Ga at 1.90 Å, 2 Na at 2.28–2.32 Å
O ×4 at 0.4140 0.3933 0.4093; neighbours 1 P at 1.49 Å, 1 Ga at 1.98 Å, 1 Na at 2.37 Å
O ×4 at 0.4877 0.6798 0.4185; neighbours 1 P at 1.51 Å, 1 Ga at 2.11 Å, 2 Na at 2.38–2.42 Å
O ×4 at 0.9026 0.0591 0.5842; neighbours 1 P at 1.56 Å, 1 Ta at 2.04 Å, 2 Na at 2.39–2.51 Å
O ×4 at 0.5802 0.5974 0.5897; neighbours 1 Si at 1.63 Å, 1 Ta at 1.92 Å, 1 Na at 2.59 Å
O ×4 at 0.5134 0.3142 0.5881; neighbours 1 P at 1.56 Å, 1 Ta at 2.03 Å, 2 Na at 2.51 Å
O ×4 at 0.7549 0.9206 0.7477; neighbours 1 Si at 1.60 Å, 1 Ga at 1.92 Å, 2 Na at 2.29–2.34 Å
O ×4 at 0.5792 0.8899 0.7417; neighbours 1 P at 1.50 Å, 1 Ga at 2.10 Å, 2 Na at 2.36–2.44 Å
O ×4 at 0.6523 0.1705 0.7451; neighbours 1 P at 1.49 Å, 1 Ga at 1.99 Å, 1 Na at 2.36 Å
O ×4 at 0.5698 0.0739 0.9179; neighbours 1 P at 1.57 Å, 1 Ta at 2.01 Å, 2 Na at 2.52–2.54 Å
O ×4 at 0.7478 0.1161 0.9207; neighbours 1 P at 1.57 Å, 1 Ta at 2.05 Å, 2 Na at 2.37–2.58 Å
O ×4 at 0.6803 0.8292 0.9226; neighbours 1 Si at 1.63 Å, 1 Ta at 1.92 Å, 1 Na at 2.53 Å
O ×4 at 0.4296 0.9312 0.0828; neighbours 1 P at 1.51 Å, 1 Ga at 2.12 Å, 2 Na at 2.38 Å
O ×4 at 0.2558 0.9040 0.0797; neighbours 1 Si at 1.60 Å, 1 Ga at 1.91 Å, 2 Na at 2.25–2.45 Å
O ×4 at 0.3261 0.1858 0.0733; neighbours 1 P at 1.49 Å, 1 Ga at 1.98 Å, 1 Na at 2.30 Å
O ×4 at 0.2364 0.0804 0.2534; neighbours 1 P at 1.56 Å, 1 Ta at 2.05 Å, 2 Na at 2.46–2.56 Å
O ×4 at 0.4137 0.1249 0.2592; neighbours 1 P at 1.53 Å, 1 Ta at 2.03 Å, 1 Na at 2.51 Å
O ×4 at 0.3449 0.8352 0.2507; neighbours 1 Si at 1.68 Å, 1 Ta at 1.91 Å, 2 Na at 2.47–2.64 Å
Volume 236.2 Å³ per formula unit, formation energy -2.692 eV/atom

### Na5Ga2Ti2SiP5O24
Space group P1 (No. 1), 117 atoms in the conventional cell
Cell: a = 8.616 Å, b = 8.616 Å, c = 21.432 Å, α = 89.89 °, β = 89.86 °, γ = 60.08 °
Na: neighbours 6 to 9 O at 2.27–3.05 Å
Ti: neighbours 6 O at 1.79–2.12 Å
Ga: neighbours 6 O at 1.87–2.09 Å
Si: neighbours 4 O at 1.58–1.65 Å
P: neighbours 4 O at 1.50–1.58 Å
O: neighbours 0 to 1 P at 1.50–1.58 Å, 0 to 1 Ga at 1.87–2.09 Å, 0 to 3 Na at 2.27–3.05 Å, 0 to 1 Ti at 1.79–2.12 Å, 0 to 1 Si at 1.58–1.65 Å
Volume 459.7 Å³ per formula unit, formation energy -2.678 eV/atom

### Na7Ga2Ti2Si3P3O24
Space group P1 (No. 1), 123 atoms in the conventional cell
Cell: a = 8.751 Å, b = 8.760 Å, c = 21.324 Å, α = 90.30 °, β = 90.12 °, γ = 119.86 °
Na: neighbours 6 to 8 O at 2.32–3.05 Å
Ti: neighbours 6 O at 1.84–2.12 Å
Ga: neighbours 6 O at 1.86–2.20 Å
Si: neighbours 4 O at 1.60–1.65 Å
P: neighbours 4 O at 1.52–1.55 Å
O: neighbours 0 to 1 P at 1.52–1.55 Å, 0 to 1 Ti at 1.84–2.12 Å, 1 to 3 Na at 2.32–3.05 Å, 0 to 1 Si at 1.60–1.65 Å, 0 to 1 Ga at 1.86–2.20 Å
Volume 472.6 Å³ per formula unit, formation energy -2.722 eV/atom